## Crystal structures of MnFeO4 (computed, ±7 meV/atom)

1) P2/c, 55.7 Å³ per formula unit, relative energy 0 meV/atom; a = 4.326 Å, b = 5.413 Å, c = 4.757 Å, β = 92.0 °
   Mn (0.000, 0.858, 0.250): 6 O at 1.87–1.90 Å
   Fe (0.500, 0.344, 0.250): 6 O at 1.83–2.00 Å
   O (0.232, 0.112, 0.427): 2 Mn at 1.87 Å, 1 Fe at 1.93 Å
   O (0.265, 0.619, 0.424): 2 Fe at 1.83–2.00 Å, 1 Mn at 1.90 Å
2) Imma, 64.0 Å³ per formula unit, relative energy 182 meV/atom; a = 5.626 Å, b = 5.682 Å, c = 8.010 Å
   Mn (0.250, 0.250, 0.250): 6 O at 1.89 Å, 2 Mn at 2.81 Å
   Fe (0.000, 0.250, 0.881): 4 O at 1.70–1.91 Å
   O (0.736, 0.250, 0.485): 1 Fe at 1.70 Å, 1 Mn at 1.89 Å
   O (0.000, 0.473, 0.254): 2 Mn at 1.89 Å, 1 Fe at 1.91 Å

---

## Relaxed crystal structures (±0.03 eV per atom)

Li5Mn3Fe2O10
Space group P-1 (No. 2), 20 atoms in the conventional cell
Cell: a = 4.986 Å, b = 5.654 Å, c = 7.028 Å, α = 101.63 °, β = 101.90 °, γ = 106.70 °
Li ×2; neighbours 5 O at 2.02–2.12 Å
Li ×2; neighbours 5 O at 2.01–2.11 Å
Li ×1; neighbours 6 O at 2.00–2.29 Å
Mn ×1; neighbours 6 O at 1.94–2.22 Å
Mn ×2; neighbours 6 O at 1.89–2.29 Å
Fe ×2; neighbours 6 O at 1.97–2.07 Å
O ×2; neighbours 2 Mn at 1.94–2.20 Å, 3 Li at 2.00–2.11 Å, 1 Fe at 2.03 Å
O ×2; neighbours 3 Mn at 1.92–2.29 Å, 2 Li at 2.03 Å, 1 Fe at 2.03 Å
O ×2; neighbours 1 Mn at 1.89 Å, 1 Fe at 1.98 Å, 4 Li at 2.02–2.29 Å
O ×2; neighbours 2 Mn at 1.92–1.96 Å, 2 Li at 2.05–2.12 Å, 1 Fe at 2.07 Å
O ×2; neighbours 1 Mn at 1.96 Å, 2 Fe at 1.97–2.06 Å, 2 Li at 2.01 Å
Volume 178.3 Å³ per formula unit, formation energy -41.70 eV per formula unit

---

Li4Mn3Fe2O10
Space group P1 (No. 1), 19 atoms in the conventional cell
Cell: a = 5.021 Å, b = 5.105 Å, c = 7.695 Å, α = 71.20 °, β = 71.77 °, γ = 82.54 °
Li ×1; neighbours 6 O at 1.94–2.40 Å
Li ×1; neighbours 6 O at 1.99–2.35 Å
Li ×1; neighbours 6 O at 1.98–2.28 Å
Li ×1; neighbours 6 O at 2.00–2.26 Å
Mn ×1; neighbours 6 O at 1.90–2.30 Å
Mn ×1; neighbours 6 O at 1.83–1.96 Å
Mn ×1; neighbours 6 O at 1.90–2.19 Å
Fe ×1; neighbours 6 O at 1.91–2.24 Å
Fe ×1; neighbours 6 O at 1.89–2.21 Å
O ×1; neighbours 3 Mn at 1.94–2.02 Å, 1 Li at 2.17 Å, 1 Fe at 2.24 Å
O ×1; neighbours 3 Mn at 1.93–2.30 Å, 1 Fe at 2.07 Å, 1 Li at 2.20 Å
O ×1; neighbours 2 Fe at 1.89–1.91 Å, 3 Li at 1.94–2.13 Å
O ×1; neighbours 2 Mn at 1.90–1.92 Å, 3 Li at 2.16–2.35 Å, 1 Fe at 2.17 Å
O ×1; neighbours 1 Mn at 1.83 Å, 1 Fe at 1.97 Å, 3 Li at 2.00–2.15 Å
O ×1; neighbours 1 Mn at 1.91 Å, 4 Li at 1.98–2.16 Å, 1 Fe at 1.99 Å
O ×1; neighbours 2 Mn at 1.90–1.92 Å, 1 Fe at 2.07 Å, 2 Li at 2.10–2.26 Å
O ×1; neighbours 2 Fe at 1.93 Å, 4 Li at 2.00–2.24 Å
O ×1; neighbours 3 Mn at 1.91–2.10 Å, 1 Fe at 2.03 Å, 1 Li at 2.28 Å
O ×1; neighbours 3 Mn at 1.95–2.19 Å, 2 Li at 2.13–2.40 Å, 1 Fe at 2.21 Å
Volume 177.3 Å³ per formula unit, formation energy -38.12 eV per formula unit

---

Li3MnFe3O8
Space group R-3m (No. 166), 45 atoms in the conventional cell
Cell: a = 5.835 Å, c = 14.391 Å
Li ×9; neighbours 6 O at 2.12 Å
Mn ×3; neighbours 6 O at 1.90 Å
Fe ×9; neighbours 6 O at 2.01–2.03 Å
O ×6; neighbours 3 Fe at 2.01 Å, 3 Li at 2.13 Å
O ×18; neighbours 1 Mn at 1.90 Å, 2 Fe at 2.03 Å, 2 Li at 2.12 Å
Volume 141.5 Å³ per formula unit, formation energy -29.14 eV per formula unit

---

Li2MnFeO4
Space group C2/c (No. 15), 32 atoms in the conventional cell
Cell: a = 8.141 Å, b = 8.133 Å, c = 5.923 Å, β = 132.95 °
Li ×4; neighbours 6 O at 2.12–2.15 Å
Li ×4; neighbours 6 O at 2.06–2.28 Å
Mn ×4; neighbours 6 O at 1.92–2.22 Å
Fe ×4; neighbours 6 O at 2.00–2.06 Å
O ×8; neighbours 2 Mn at 1.92–2.22 Å, 1 Fe at 2.00 Å, 3 Li at 2.08–2.15 Å
O ×8; neighbours 1 Mn at 1.94 Å, 2 Fe at 2.02–2.06 Å, 3 Li at 2.06–2.28 Å
Volume 71.8 Å³ per formula unit, formation energy -16.57 eV per formula unit

---

## Crystal structures of Mn3Fe5O12 (±7 meV/atom)

a) P1, 204.7 Å³ per formula unit, relative energy 0 meV/atom; a = 8.050 Å, b = 8.081 Å, c = 8.088 Å, α = 108.7 °, β = 109.7 °, γ = 109.1 °
   Mn: 6 O at 1.88–2.21 Å
   Fe: 6 O at 1.89–2.12 Å
   O: 1 to 4 Fe at 1.89–2.12 Å, 0 to 3 Mn at 1.88–2.21 Å
b) P1, 213.5 Å³ per formula unit, relative energy 116 meV/atom; a = 7.534 Å, b = 7.808 Å, c = 8.631 Å, α = 66.6 °, β = 66.5 °, γ = 82.3 °
   Mn: 6 O at 1.79–2.51 Å, 0 to 2 Fe at 2.55–2.71 Å
   Fe: 4 to 6 O at 1.78–2.49 Å, 0 to 2 Mn at 2.55–2.71 Å
   O: 0 to 4 Fe at 1.78–2.49 Å, 0 to 4 Mn at 1.79–2.51 Å